# Reactions of solids, 0 K (calculated)

3 ZnTe + 2 LaN ⟶ Zn3N2 + La2Te3   -2 ± 8 kcal/mol
2 Gd2Se3 + 3 ZrBr4 ⟶ 4 GdBr3 + 3 ZrSe2   -92 ± 17 kcal/mol
3 LiI + ScBr3 ⟶ 3 LiBr + ScI3   -2 ± 1.7 kcal/mol
4 YCl3 + 3 HfSe2 ⟶ 2 Y2Se3 + 3 HfCl4   66 ± 17 kcal/mol
3 Ag2O + Sc2Te3 ⟶ 3 Ag2Te + Sc2O3   -293 ± 10 kcal/mol
Ca3N2 + Ga2O3 ⟶ 3 CaO + 2 GaN   -159 ± 8 kcal/mol
2 Ag2Se + ZrS2 ⟶ 2 Ag2S + ZrSe2   21 ± 6 kcal/mol
AlN + LaCl3 ⟶ AlCl3 + LaN   97 ± 5 kcal/mol
3 MgTe + Nd2Se3 ⟶ 3 MgSe + Nd2Te3   -6 ± 8 kcal/mol
Rb2S + ZnCl2 ⟶ 2 RbCl + ZnS   -72 ± 3 kcal/mol


2 BeTe + HfS2 ⟶ 2 BeS + HfTe2   -17 ± 5 kcal/mol
3 MgF2 + 2 AlI3 ⟶ 3 MgI2 + 2 AlF3   -35 ± 3 kcal/mol


MgI2 + SrSe = MgSe + SrI2   -35 ± 14 kJ/mol
4 AlI3 + Hf3N4 = 4 AlN + 3 HfI4   -345 ± 80 kJ/mol
2 Al2Te3 + Zr3N4 = 4 AlN + 3 ZrTe2   -467 ± 60 kJ/mol
2 CaO + ZrSe2 = 2 CaSe + ZrO2   -282 ± 20 kJ/mol
3 BaS + 2 AlI3 = 3 BaI2 + Al2S3   -443 ± 30 kJ/mol
Cs2O + CdSe = Cs2Se + CdO   -146 ± 14 kJ/mol
Ag2O + CdTe = Ag2Te + CdO   -152 ± 14 kJ/mol
3 MgSe + 2 NdBr3 = 3 MgBr2 + Nd2Se3   -35 ± 40 kJ/mol
3 K2O + 2 AlBr3 = 6 KBr + Al2O3   -1962 ± 30 kJ/mol
3 Ag2Se + La2O3 = 3 Ag2O + La2Se3   701 ± 40 kJ/mol